Relaxed crystal structures (computed, machine-learned potential, ±5 kJ/mol per atom)

K3Zn
Space group Cm (No. 8), 8 atoms in the conventional cell
Cell: a = 11.254 Å, b = 6.507 Å, c = 6.502 Å, β = 125.18 °
K ×2; neighbours 10 K at 3.97–4.61 Å, 4 Zn at 3.97 Å
K ×2; neighbours 10 K at 3.98–4.61 Å, 4 Zn at 3.98 Å
K ×2; neighbours 8 K at 3.97–4.00 Å
Zn ×2; neighbours 8 K at 3.97 Å
Volume 194.6 Å³ per formula unit, formation energy 75 kJ/mol

KZn13
Space group Fm-3c (No. 226), 112 atoms in the conventional cell
Cell: a = 12.283 Å
K ×8; neighbours 24 Zn at 3.57 Å
Zn ×96; neighbours 10 Zn at 2.57–2.93 Å, 2 K at 3.57 Å
Zn ×8; neighbours 12 Zn at 2.65 Å
Volume 231.6 Å³ per formula unit, formation energy -81 kJ/mol

Relaxed crystal structure (±0.05 eV per atom)

### K3Zr
Space group I4/mmm (No. 139), 8 atoms in the conventional cell
Cell: a = 5.838 Å, c = 11.719 Å
K ×4 at 0.5000 0.0000 0.7500; neighbours 8 K at 4.13 Å, 4 Zr at 4.14 Å
K ×2 at 0.0000 0.0000 0.5000; neighbours 4 Zr at 4.13 Å, 8 K at 4.14 Å
Zr ×2 at 0.5000 0.5000 0.5000; neighbours 12 K at 4.13 Å
Volume 199.7 Å³ per formula unit, formation energy 4.26 eV per formula unit
Same arrangement of atoms: K3Pm, Ca3V, Pd3Zn, MgHg3